## Ga2BiAs polymorphs (calculated, ±7 meV/atom)

A) P-4m2, 106.4 Å³ per formula unit, energy above the lowest 0 meV/atom; a = 4.206 Å, c = 6.014 Å
   Ga (0.500, 0.000, 0.226): 2 As at 2.50 Å, 2 Bi at 2.67 Å
   Bi (0.000, 0.000, 0.500): 4 Ga at 2.67 Å
   As (0.500, 0.500, 0.000): 4 Ga at 2.50 Å

B) R3m, 106.6 Å³ per formula unit, energy above the lowest 9 meV/atom; a = 4.212 Å, c = 20.814 Å
   Ga (0.333, 0.667, 0.784): 1 As at 2.45 Å, 3 Bi at 2.65 Å
   Ga (0.667, 0.333, 0.965): 3 As at 2.54 Å, 1 Bi at 2.72 Å
   Bi (0.667, 0.333, 0.834): 4 Ga at 2.65–2.72 Å
   As (0.000, 0.000, 1.000): 4 Ga at 2.45–2.54 Å


## Crystal structures (±0.03 eV/atom)

### LiMnCAsO7
Space group P1 (No. 1), 22 atoms in the conventional cell
Cell: a = 4.998 Å, b = 6.150 Å, c = 8.776 Å, α = 96.21 °, β = 93.94 °, γ = 93.94 °
Li ×1 at 0.7913 0.4753 0.1785; neighbours 4 O at 1.86–2.10 Å
Li ×1 at 0.3244 0.9870 0.7965; neighbours 5 O at 1.88–2.20 Å
Mn ×1 at 0.1822 0.2375 0.3342; neighbours 6 O at 1.86–1.92 Å, 1 C at 2.35 Å
Mn ×1 at 0.7903 0.7700 0.6678; neighbours 6 O at 1.87–1.90 Å, 1 C at 2.34 Å
As ×1 at 0.2618 0.7627 0.4322; neighbours 4 O at 1.68 Å
As ×1 at 0.7087 0.2525 0.5673; neighbours 4 O at 1.67–1.69 Å
C ×1 at 0.2775 0.2516 0.0764; neighbours 3 O at 1.21–1.32 Å, 1 Mn at 2.35 Å
C ×1 at 0.7459 0.7418 0.9288; neighbours 3 O at 1.21–1.33 Å, 1 Mn at 2.34 Å
O ×1 at 0.7254 0.7008 0.0594; neighbours 1 C at 1.21 Å, 1 Li at 1.86 Å
O ×1 at 0.0349 0.2169 0.1246; neighbours 1 C at 1.32 Å, 1 Mn at 1.92 Å, 1 Li at 2.10 Å
O ×1 at 0.4513 0.3048 0.1976; neighbours 1 C at 1.32 Å, 1 Mn at 1.92 Å, 1 Li at 1.96 Å
O ×1 at 0.2582 0.9442 0.3025; neighbours 1 As at 1.68 Å, 1 Mn at 1.86 Å
O ×1 at 0.0850 0.5349 0.3454; neighbours 1 As at 1.68 Å, 1 Mn at 1.92 Å, 1 Li at 1.99 Å
O ×1 at 0.8530 0.1569 0.4092; neighbours 1 As at 1.68 Å, 1 Mn at 1.87 Å
O ×1 at 0.5826 0.7119 0.4771; neighbours 1 As at 1.68 Å, 1 Mn at 1.89 Å
O ×1 at 0.3829 0.2913 0.5227; neighbours 1 As at 1.69 Å, 1 Mn at 1.86 Å
O ×1 at 0.1255 0.8589 0.5943; neighbours 1 As at 1.69 Å, 1 Mn at 1.90 Å, 1 Li at 2.03 Å
O ×1 at 0.6945 0.0639 0.6940; neighbours 1 As at 1.69 Å, 1 Mn at 1.90 Å, 1 Li at 2.16 Å
O ×1 at 0.8776 0.4783 0.6593; neighbours 1 As at 1.67 Å, 1 Mn at 1.87 Å
O ×1 at 0.5439 0.7227 0.8193; neighbours 1 C at 1.33 Å, 1 Mn at 1.90 Å, 1 Li at 2.04 Å
O ×1 at 0.9672 0.8068 0.8687; neighbours 1 C at 1.31 Å, 1 Mn at 1.90 Å, 1 Li at 2.20 Å
O ×1 at 0.3360 0.2337 0.9440; neighbours 1 C at 1.21 Å, 1 Li at 1.88 Å
Volume 133.4 Å³ per formula unit, formation energy -1.676 eV/atom

### Li3MnCAsO7
Space group P-1 (No. 2), 26 atoms in the conventional cell
Cell: a = 5.009 Å, b = 6.780 Å, c = 8.569 Å, α = 96.83 °, β = 95.03 °, γ = 93.23 °
Li ×2 at 0.7579 0.2013 0.9268; neighbours 4 O at 1.86–2.47 Å
Li ×2 at 0.2265 0.0807 0.7095; neighbours 4 O at 1.90–2.11 Å
Li ×2 at 0.2749 0.4763 0.7527; neighbours 4 O at 1.94–2.08 Å
Mn ×2 at 0.7952 0.7564 0.6659; neighbours 6 O at 2.11–2.32 Å
As ×2 at 0.7302 0.2490 0.5897; neighbours 4 O at 1.67–1.69 Å
C ×2 at 0.6907 0.7385 0.9628; neighbours 3 O at 1.27–1.29 Å
O ×2 at 0.3750 0.2609 0.8950; neighbours 1 C at 1.29 Å, 3 Li at 1.95–2.07 Å
O ×2 at 0.9324 0.7728 0.9327; neighbours 1 C at 1.27 Å, 1 Li at 1.86 Å, 1 Mn at 2.32 Å
O ×2 at 0.5052 0.7100 0.8470; neighbours 1 C at 1.29 Å, 2 Li at 1.95–2.47 Å, 1 Mn at 2.25 Å
O ×2 at 0.3949 0.2756 0.5741; neighbours 1 As at 1.69 Å, 2 Li at 2.05–2.08 Å, 1 Mn at 2.17 Å
O ×2 at 0.1837 0.8233 0.5910; neighbours 1 As at 1.67 Å, 1 Li at 1.90 Å, 1 Mn at 2.14 Å
O ×2 at 0.8054 0.0791 0.7139; neighbours 1 As at 1.69 Å, 2 Li at 1.95–2.11 Å, 1 Mn at 2.17 Å
O ×2 at 0.8972 0.4599 0.6749; neighbours 1 As at 1.67 Å, 1 Li at 1.94 Å, 1 Mn at 2.11 Å
Volume 143.6 Å³ per formula unit, formation energy -2.024 eV/atom

### Li2CAsPO7
Space group P-1 (No. 2), 24 atoms in the conventional cell
Cell: a = 4.933 Å, b = 6.702 Å, c = 9.028 Å, α = 87.11 °, β = 86.74 °, γ = 81.15 °
Li ×2 at 0.8048 0.5601 0.2208; neighbours 4 O at 1.91–2.07 Å
Li ×2 at 0.7036 0.9437 0.2030; neighbours 4 O at 1.88–2.10 Å
As ×2 at 0.1287 0.1930 0.3610; neighbours 3 O at 1.82–1.88 Å
P ×2 at 0.2463 0.7326 0.3807; neighbours 4 O at 1.49–1.60 Å
C ×2 at 0.2019 0.2187 0.0785; neighbours 3 O at 1.24–1.38 Å
O ×2 at 0.8494 0.7483 0.0542; neighbours 1 C at 1.24 Å, 2 Li at 1.94 Å
O ×2 at 0.9870 0.2674 0.1807; neighbours 1 C at 1.38 Å, 1 As at 1.82 Å, 1 Li at 2.07 Å
O ×2 at 0.4227 0.1436 0.1342; neighbours 1 C at 1.25 Å, 1 Li at 1.88 Å
O ×2 at 0.0470 0.9334 0.3326; neighbours 1 P at 1.60 Å, 1 As at 1.88 Å, 1 Li at 2.10 Å
O ×2 at 0.1285 0.5590 0.3270; neighbours 1 P at 1.49 Å, 1 Li at 1.91 Å
O ×2 at 0.7822 0.2659 0.4426; neighbours 1 P at 1.59 Å, 1 As at 1.83 Å
O ×2 at 0.5365 0.7494 0.3324; neighbours 1 P at 1.49 Å, 2 Li at 1.95 Å
Volume 147.1 Å³ per formula unit, formation energy -2.029 eV/atom

### Li2CSbAsO7
Space group P-1 (No. 2), 24 atoms in the conventional cell
Cell: a = 5.012 Å, b = 6.848 Å, c = 9.355 Å, α = 86.75 °, β = 87.94 °, γ = 79.12 °
Li ×2 at 0.8123 0.5667 0.1975; neighbours 4 O at 1.92–2.02 Å
Li ×2 at 0.7115 0.9503 0.1956; neighbours 4 O at 1.93–2.04 Å
Sb ×2 at 0.1598 0.2135 0.3648; neighbours 5 O at 2.06–2.35 Å
As ×2 at 0.2580 0.7219 0.3712; neighbours 4 O at 1.64–1.71 Å
C ×2 at 0.1740 0.2170 0.0827; neighbours 3 O at 1.24–1.34 Å
O ×2 at 0.8587 0.7661 0.0487; neighbours 1 C at 1.24 Å, 2 Li at 1.93–1.95 Å
O ×2 at 0.9633 0.2746 0.1727; neighbours 1 C at 1.34 Å, 1 Li at 2.02 Å, 1 Sb at 2.06 Å
O ×2 at 0.3956 0.1478 0.1460; neighbours 1 C at 1.28 Å, 1 Li at 1.93 Å, 1 Sb at 2.35 Å
O ×2 at 0.0321 0.9344 0.3276; neighbours 1 As at 1.71 Å, 1 Li at 2.04 Å, 1 Sb at 2.18 Å
O ×2 at 0.1483 0.5312 0.3028; neighbours 1 As at 1.68 Å, 1 Li at 1.95 Å, 1 Sb at 2.21 Å
O ×2 at 0.7684 0.3021 0.4457; neighbours 1 As at 1.71 Å, 1 Sb at 2.07 Å
O ×2 at 0.5672 0.7433 0.3165; neighbours 1 As at 1.64 Å, 2 Li at 1.92–1.99 Å
Volume 157.3 Å³ per formula unit, formation energy -1.760 eV/atom

### LiSnCAsO7
Space group P1 (No. 1), 22 atoms in the conventional cell
Cell: a = 5.171 Å, b = 6.458 Å, c = 9.452 Å, α = 95.47 °, β = 93.25 °, γ = 93.56 °
Li ×1 at 0.3079 0.4451 0.8624; neighbours 3 O at 1.88–1.94 Å
Li ×1 at 0.7377 0.8771 0.0757; neighbours 4 O at 1.88–2.30 Å
Sn ×1 at 0.7839 0.2868 0.6578; neighbours 6 O at 2.00–2.10 Å
Sn ×1 at 0.1746 0.7594 0.3472; neighbours 6 O at 2.00–2.12 Å
As ×1 at 0.6983 0.7685 0.5720; neighbours 4 O at 1.66–1.68 Å
As ×1 at 0.2580 0.2763 0.4326; neighbours 4 O at 1.66–1.69 Å
C ×1 at 0.7690 0.2294 0.9167; neighbours 3 O at 1.22–1.34 Å
C ×1 at 0.2864 0.7471 0.0910; neighbours 3 O at 1.24–1.32 Å
O ×1 at 0.3604 0.7103 0.9697; neighbours 1 C at 1.24 Å, 2 Li at 1.90–2.30 Å
O ×1 at 0.9765 0.3067 0.8604; neighbours 1 C at 1.32 Å, 1 Li at 1.88 Å, 1 Sn at 2.10 Å
O ×1 at 0.5578 0.2371 0.8288; neighbours 1 C at 1.34 Å, 1 Li at 1.94 Å, 1 Sn at 2.09 Å
O ×1 at 0.8613 0.9826 0.6505; neighbours 1 As at 1.66 Å, 1 Sn at 2.02 Å
O ×1 at 0.6979 0.5881 0.6885; neighbours 1 As at 1.68 Å, 1 Sn at 2.02 Å
O ×1 at 0.1327 0.3623 0.5870; neighbours 1 As at 1.69 Å, 1 Sn at 2.01 Å
O ×1 at 0.3870 0.8114 0.5321; neighbours 1 As at 1.68 Å, 1 Sn at 2.00 Å
O ×1 at 0.5690 0.2311 0.4738; neighbours 1 As at 1.68 Å, 1 Sn at 2.00 Å
O ×1 at 0.8331 0.6790 0.4225; neighbours 1 As at 1.68 Å, 1 Sn at 2.00 Å
O ×1 at 0.0915 0.0614 0.3559; neighbours 1 As at 1.67 Å, 1 Sn at 2.02 Å
O ×1 at 0.2511 0.4560 0.3178; neighbours 1 As at 1.66 Å, 1 Sn at 2.02 Å
O ×1 at 0.4530 0.8080 0.1995; neighbours 1 C at 1.32 Å, 1 Li at 1.99 Å, 1 Sn at 2.09 Å
O ×1 at 0.0458 0.7270 0.1286; neighbours 1 C at 1.32 Å, 1 Li at 1.98 Å, 1 Sn at 2.12 Å
O ×1 at 0.7671 0.1538 0.0298; neighbours 1 C at 1.22 Å, 1 Li at 1.88 Å
Volume 156.5 Å³ per formula unit, formation energy -1.718 eV/atom

### Li2VCAsO7
Space group P-1 (No. 2), 24 atoms in the conventional cell
Cell: a = 5.029 Å, b = 6.393 Å, c = 8.464 Å, α = 95.87 °, β = 93.69 °, γ = 95.19 °
Li ×2 at 0.6484 0.5331 0.2042; neighbours 5 O at 1.94–2.36 Å
Li ×2 at 0.7367 0.0493 0.2327; neighbours 4 O at 1.92–2.10 Å
V ×2 at 0.1832 0.7461 0.3339; neighbours 6 O at 1.94–2.06 Å
As ×2 at 0.2947 0.2565 0.4181; neighbours 4 O at 1.67–1.69 Å
C ×2 at 0.2581 0.7485 0.0533; neighbours 3 O at 1.25–1.33 Å
O ×2 at 0.6940 0.2604 0.0903; neighbours 1 C at 1.25 Å, 2 Li at 1.92–1.94 Å
O ×2 at 0.0273 0.7074 0.1050; neighbours 1 C at 1.28 Å, 1 V at 2.02 Å, 1 Li at 2.36 Å
O ×2 at 0.4530 0.7969 0.1688; neighbours 1 C at 1.33 Å, 1 V at 2.04 Å, 2 Li at 2.06 Å
O ×2 at 0.8308 0.6735 0.4058; neighbours 1 As at 1.69 Å, 1 V at 1.94 Å, 1 Li at 1.97 Å
O ×2 at 0.6114 0.1951 0.4447; neighbours 1 As at 1.68 Å, 1 V at 2.06 Å, 1 Li at 2.10 Å
O ×2 at 0.1052 0.0460 0.3250; neighbours 1 As at 1.67 Å, 1 Li at 1.97 Å, 1 V at 2.00 Å
O ×2 at 0.2950 0.4580 0.3063; neighbours 1 As at 1.67 Å, 1 V at 1.97 Å, 1 Li at 2.07 Å
Volume 134.4 Å³ per formula unit, formation energy -2.019 eV/atom


## Na5Co2C4AsO16 polymorphs (±7 meV/atom)

1) P1, 321.0 Å³ per formula unit, relative energy 0 meV/atom
   Na: 6 to 8 O at 2.25–3.04 Å
   Co: 6 O at 1.90–2.12 Å
   As: 4 O at 1.65–1.72 Å
   C: 3 O at 1.26–1.30 Å
   O: 0 to 1 C at 1.26–1.30 Å, 0 to 1 Co at 1.90–2.12 Å, 0 to 4 Na at 2.25–3.04 Å, 0 to 1 As at 1.65–1.72 Å

2) C2/c, 325.5 Å³ per formula unit, relative energy 19 meV/atom
   Na: 6 to 8 O at 2.29–2.75 Å
   Co: 6 O at 1.94–2.11 Å
   As: 4 O at 1.66–1.70 Å
   C: 3 O at 1.27–1.29 Å
   O: 0 to 1 C at 1.27–1.29 Å, 0 to 1 Co at 1.94–2.11 Å, 1 to 4 Na at 2.29–2.75 Å, 0 to 1 As at 1.66–1.70 Å